# Mg14LMn in P-6m2 (No. 187): L = Ti, V, Co, Cu and Zn (computed, machine-learned potential, ±0.05 eV per atom)

| compound | a (Å) | c (Å) | energy of formation (eV per formula unit) |
| --- | --- | --- | --- |
| Mg14TiMn | 6.312 | 10.047 | 1.15 |
| Mg14VMn | 6.289 | 10.047 | 1.68 |
| Mg14CoMn | 6.238 | 9.925 | 1.38 |
| Mg14CuMn | 6.250 | 9.968 | 0.74 |
| Mg14ZnMn | 6.271 | 10.088 | 0.48 |

# Mg6MnAO8 in P4/mmm (No. 123): A = V, Cr, Fe and Ni (±0.03 eV/atom)

Mg6MnVO8: a 4.240 Å; c 8.477 Å; A–O distance 2.12 Å; energy of formation -2.844 eV/atom. Mg6MnCrO8: a 4.263 Å; c 8.416 Å; A–O distance 2.11 Å; energy of formation -2.780 eV/atom. Mg6MnFeO8: a 4.234 Å; c 8.491 Å; A–O distance 2.12 Å; energy of formation -2.757 eV/atom. Mg6MnNiO8: a 4.218 Å; c 8.428 Å; A–O distance 2.10 Å; energy of formation -2.745 eV/atom.